Relaxed crystal structures (calculated, from a machine-learned potential, ±0.05 eV per atom)

Ag3Hg
Space group P6_3/mmc (No. 194), 8 atoms in the conventional cell
Cell: a = 5.820 Å, c = 4.774 Å
Ag ×6 at 0.3300 0.1650 0.7500; neighbours 8 Ag at 2.88–2.94 Å, 4 Hg at 2.91–2.93 Å
Hg ×2 at 0.6667 0.3333 0.2500; neighbours 12 Ag at 2.91–2.93 Å
Volume 70.0 Å³ per formula unit, formation energy -0.18 eV per formula unit
Same arrangement of atoms: Nd3Y, K3Eu, PrEu3, NaBi3

Ag2Hg3
Space group Ama2 (No. 40), 100 atoms in the conventional cell
Cell: a = 13.890 Å, b = 14.090 Å, c = 10.001 Å
Ag ×4 at 0.7500 0.9218 0.9063; neighbours 8 Hg at 2.81–2.99 Å, 3 Ag at 2.96–3.09 Å
Ag ×8 at 0.9313 0.5758 0.7438; neighbours 9 Hg at 2.83–3.33 Å, 3 Ag at 2.86–3.05 Å
Ag ×4 at 0.7500 0.2527 0.6037; neighbours 7 Hg at 2.83–3.02 Å, 3 Ag at 2.89–3.09 Å
Ag ×4 at 0.7500 0.2351 0.8920; neighbours 9 Hg at 2.83–3.19 Å, 3 Ag at 2.89–2.98 Å
Ag ×4 at 0.7500 0.5826 0.9116; neighbours 8 Hg at 2.84–2.95 Å, 3 Ag at 3.03–3.07 Å
Ag ×8 at 0.9228 0.2516 0.0663; neighbours 9 Hg at 2.85–3.19 Å, 3 Ag at 2.98–3.05 Å
Ag ×8 at 0.9271 0.9279 0.7422; neighbours 8 Hg at 2.81–3.15 Å, 3 Ag at 2.87–3.04 Å
Hg ×4 at 0.7500 0.6219 0.6331; neighbours 6 Ag at 2.83–3.09 Å, 2 Hg at 2.95 Å
Hg ×8 at 0.9007 0.3927 0.5894; neighbours 5 Ag at 2.81–3.19 Å, 5 Hg at 2.90–3.16 Å
Hg ×8 at 0.8678 0.2511 0.3636; neighbours 6 Ag at 2.88–3.07 Å, 5 Hg at 2.95–3.27 Å
Hg ×8 at 0.0651 0.4097 0.0379; neighbours 5 Ag at 2.81–3.07 Å, 6 Hg at 3.01–3.17 Å
Hg ×8 at 0.0975 0.4309 0.4410; neighbours 6 Ag at 2.83–3.19 Å, 5 Hg at 2.90–3.17 Å
Hg ×8 at 0.9322 0.2309 0.7662; neighbours 6 Ag at 2.83–3.33 Å, 5 Hg at 2.90–3.02 Å
Hg ×4 at 0.7500 0.0656 0.7055; neighbours 6 Ag at 2.83–3.15 Å, 5 Hg at 3.01–3.17 Å
Hg ×8 at 0.3645 0.5868 0.8870; neighbours 5 Ag at 2.86–3.18 Å, 6 Hg at 2.99–3.18 Å
Hg ×4 at 0.7500 0.3588 0.1283; neighbours 6 Ag at 2.88–2.94 Å, 5 Hg at 2.99–3.24 Å
Volume 97.9 Å³ per formula unit, formation energy -0.12 eV per formula unit

---

Relaxed crystal structure

Mg17HgAl11
Space group Cm (No. 8), 58 atoms in the conventional cell
Cell: a = 10.492 Å, b = 14.769 Å, c = 9.101 Å, β = 125.13 °
Mg ×2 at 0.4000 0.0000 0.7126
Mg ×2 at 0.6567 0.0000 0.6547
Mg ×2 at 0.6855 0.0000 0.2900
Mg ×2 at 0.9981 0.0000 0.9981
Mg ×2 at 0.9958 0.0000 0.3373
Mg ×4 at 0.4596 0.1427 0.0008
Mg ×4 at 0.1575 0.1565 0.6020
Mg ×4 at 0.5555 0.1590 0.3980
Mg ×4 at 0.6723 0.6726 0.0013
Mg ×4 at 0.8018 0.1977 0.3161
Mg ×4 at 0.4843 0.1999 0.6834
Al ×2 at 0.3724 0.0000 0.1918
Al ×4 at 0.7217 0.0910 0.9976
Al ×4 at 0.9060 0.0927 0.6327
Al ×4 at 0.2726 0.0935 0.3669
Al ×4 at 0.4998 0.6834 0.1832
Al ×4 at 0.8157 0.1841 0.8131
Hg ×2 at 0.1985 0.0000 0.8254
Volume 576.7 Å³ per formula unit, formation energy -1.29 eV per formula unit

---

Relaxed crystal structure (±0.7 kcal/mol per atom)

### K2HgAlF6
Space group Fm-3m (No. 225), 40 atoms in the conventional cell
Cell: a = 8.565 Å
K ×8; neighbours 12 F at 3.05 Å
Al ×4; neighbours 6 F at 1.80 Å
Hg ×4; neighbours 6 F at 2.48 Å
F ×24; neighbours 1 Al at 1.80 Å, 1 Hg at 2.48 Å, 4 K at 3.05 Å
Volume 157.1 Å³ per formula unit, formation energy -665 kcal/mol
Same arrangement of atoms: Rb2TlAlH6, Rb2AgCrF6, K2RhAuF6, Ba2SrSeO6

---

Mg16HgAl12 polymorphs (±4 kcal/mol)

A) Cm, 573.1 Å³ per formula unit, relative energy 0.0 kcal/mol; a = 10.471 Å, b = 14.623 Å, c = 9.052 Å, β = 124.2 °
   Mg: 5 to 12 Al at 2.85–3.25 Å, 4 to 7 Mg at 3.03–3.45 Å, 0 to 1 Hg at 2.98–3.26 Å
   Al: 3 Al at 2.67–2.76 Å, 7 to 8 Mg at 2.85–3.25 Å, 0 to 1 Hg at 2.79–2.89 Å
   Hg: 3 Al at 2.79–2.89 Å, 8 Mg at 2.98–3.26 Å

B) R3m, 574.9 Å³ per formula unit, relative energy 6.3 kcal/mol; a = 14.723 Å, c = 9.187 Å
   Mg: 3 to 7 Mg at 3.03–3.21 Å, 5 to 12 Al at 2.85–3.25 Å, 0 to 1 Hg at 2.94–3.02 Å
   Al: 3 Al at 2.68–2.77 Å, 7 to 8 Mg at 2.85–3.25 Å, 0 to 1 Hg at 3.08 Å
   Hg: 4 Mg at 2.94–3.02 Å, 6 Al at 3.08 Å

---

Hg2AlO2F5 polymorphs (±6 kJ/mol)

1) Fmmm, 139.5 Å³ per formula unit, relative energy 0.0 kJ/mol; a = 7.185 Å, b = 10.845 Å, c = 14.316 Å
   Al (0.250, 0.750, 0.250): 6 F at 1.79 Å
   Hg (0.750, 0.750, 0.000): 2 O at 2.10 Å, 4 F at 2.62 Å
   Hg (0.500, 0.500, 0.121): 4 F at 2.34 Å, 3 O at 2.37–2.59 Å
   O (0.500, 0.650, 0.000): 4 Hg at 2.10–2.37 Å
   O (0.000, 0.500, 0.802): 1 Hg at 2.59 Å
   F (0.000, 0.750, 0.750): 2 Al at 1.80 Å
   F (0.258, 0.635, 0.161): 1 Al at 1.79 Å, 2 Hg at 2.34–2.62 Å

2) I4cm, 123.7 Å³ per formula unit, relative energy 76.0 kJ/mol; a = 7.672 Å, c = 8.409 Å
   Al (0.000, 0.000, 0.272): 5 F at 1.75–1.79 Å
   Hg (0.171, 0.671, 0.511): 3 O at 2.16–2.33 Å, 2 F at 2.51 Å
   O (0.370, 0.870, 0.498): 3 Hg at 2.16–2.33 Å
   F (0.000, 0.000, 0.485): 1 Al at 1.79 Å
   F (0.226, 0.001, 0.246): 1 Al at 1.75 Å, 1 Hg at 2.51 Å

---

HgAl2S4 polymorphs (±7 meV/atom)

a) I-4, 153.3 Å³ per formula unit, energy above the lowest 0 meV/atom
   Al: 4 S at 2.25 Å
   Al: 4 S at 2.25 Å
   Hg: 4 S at 2.53 Å
   S: 2 Al at 2.25 Å, 1 Hg at 2.53 Å

b) Fd-3m, 134.0 Å³ per formula unit, energy above the lowest 1 meV/atom
   Al: 6 S at 2.42 Å
   Hg: 4 S at 2.48 Å
   S: 3 Al at 2.42 Å, 1 Hg at 2.48 Å

---

Hg2AlFe4O2F polymorphs

a) Cc, 141.6 Å³ per formula unit, relative energy 0 meV/atom
   Al: 2 F at 1.87 Å, 3 Fe at 2.72–2.76 Å, 2 Hg at 2.83–2.96 Å
   Fe: 2 to 3 O at 1.91–2.10 Å, 3 to 5 Fe at 2.54–2.80 Å, 1 to 4 Hg at 2.74–3.27 Å, 0 to 2 Al at 2.72–2.76 Å
   Hg: 5 to 6 Fe at 2.74–3.27 Å, 1 Al at 2.83–2.96 Å, 1 Hg at 2.85 Å
   O: 4 to 5 Fe at 1.91–2.10 Å
   F: 2 Al at 1.87 Å

b) P1, 151.1 Å³ per formula unit, relative energy 4 meV/atom
   Al: 1 F at 1.70–1.74 Å, 2 to 3 Fe at 2.53–2.60 Å, 3 Hg at 2.63–2.79 Å
   Fe: 2 O at 1.89–2.04 Å, 0 to 1 F at 2.13–2.35 Å, 3 to 5 Fe at 2.52–2.88 Å, 1 to 4 Hg at 2.76–3.28 Å, 0 to 1 Al at 2.53–2.60 Å
   Hg: 1 to 2 Al at 2.63–2.79 Å, 3 to 6 Fe at 2.76–3.28 Å, 2 to 3 Hg at 2.87–3.11 Å
   O: 4 Fe at 1.89–2.04 Å
   F: 1 Al at 1.70–1.74 Å, 1 Fe at 2.13–2.35 Å

---

HgC4AsNSe3 polymorphs (±6 kJ/mol)

1) P-1, 201.7 Å³ per formula unit, relative energy 0.0 kJ/mol; a = 6.437 Å, b = 8.737 Å, c = 14.348 Å, α = 90.2 °, β = 90.0 °, γ = 90.3 °
   Hg: 1 C at 2.17 Å, 3 Se at 2.54–2.99 Å
   As: 1 C at 1.97 Å, 2 Se at 2.35–2.47 Å
   C: 2 C at 1.46–1.56 Å, 0 to 1 N at 1.40–1.56 Å, 0 to 1 As at 1.97 Å, 0 to 1 Hg at 2.17 Å, 0 to 1 Se at 1.82–1.88 Å
   Se: 0 to 1 C at 1.82–1.88 Å, 0 to 1 As at 2.35–2.47 Å, 0 to 2 Hg at 2.54–2.99 Å
   N: 3 C at 1.40–1.56 Å

2) P2_1/c, 201.0 Å³ per formula unit, relative energy 25.3 kJ/mol; a = 7.084 Å, b = 13.556 Å, c = 9.949 Å, β = 122.7 °
   Hg: 4 Se at 2.57–3.03 Å
   As: 1 C at 1.92 Å, 2 Se at 2.43–2.49 Å
   C: 2 C at 1.43–1.65 Å, 0 to 1 N at 1.39–1.55 Å, 0 to 1 As at 1.92 Å, 0 to 1 Se at 1.85–1.90 Å
   Se: 0 to 1 C at 1.85–1.90 Å, 1 to 2 Hg at 2.57–3.03 Å, 0 to 2 As at 2.43–2.49 Å
   N: 3 C at 1.39–1.55 Å

---

ZnCuHg4As7S12 polymorphs (±7 meV/atom)

A) P1, 592.5 Å³ per formula unit, relative energy 0 meV/atom; a = 8.975 Å, b = 9.286 Å, c = 22.727 Å, α = 100.0 °, β = 93.7 °, γ = 106.3 °
   Zn: 4 S at 2.30–2.58 Å
   Cu: 3 to 4 S at 2.25–2.39 Å
   Hg: 3 to 5 S at 2.41–2.94 Å
   As: 0 to 3 As at 2.40–2.57 Å, 0 to 3 S at 2.17–2.39 Å
   S: 0 to 2 As at 2.17–2.39 Å, 0 to 3 Hg at 2.41–2.94 Å, 0 to 1 Zn at 2.30–2.58 Å, 0 to 1 Cu at 2.25–2.39 Å

B) P1, 590.9 Å³ per formula unit, relative energy 17 meV/atom; a = 8.944 Å, b = 9.198 Å, c = 22.961 Å, α = 98.3 °, β = 95.0 °, γ = 106.8 °
   Zn: 4 S at 2.32–2.52 Å
   Cu: 3 to 4 S at 2.24–2.36 Å
   Hg: 3 to 5 S at 2.41–3.22 Å
   As: 0 to 3 As at 2.41–2.75 Å, 0 to 3 S at 2.16–2.39 Å
   S: 0 to 2 As at 2.16–2.39 Å, 0 to 3 Hg at 2.41–3.22 Å, 0 to 1 Zn at 2.32–2.52 Å, 0 to 1 Cu at 2.24–2.36 Å

---

Hg3AsO4 polymorphs

1) P2_1/c, 143.0 Å³ per formula unit, energy above the lowest 9 meV/atom; a = 10.096 Å, b = 8.588 Å, c = 13.444 Å, β = 101.0 °
   Hg: 2 to 3 O at 2.13–2.69 Å, 1 Hg at 2.52–2.54 Å
   As: 4 O at 1.68–1.71 Å
   O: 1 As at 1.68–1.71 Å, 1 to 3 Hg at 2.13–2.69 Å

2) P2_1/c, 134.2 Å³ per formula unit, energy above the lowest 0 meV/atom; a = 8.788 Å, b = 5.053 Å, c = 14.331 Å, β = 122.5 °
   Hg: 3 O at 2.16–2.73 Å, 1 Hg at 2.54 Å
   As: 4 O at 1.68–1.71 Å
   O: 1 As at 1.68–1.71 Å, 2 to 3 Hg at 2.16–2.73 Å